## Crystal structures (calculated, ±0.03 eV/atom)

### CaCuCr2O7
Space group P2/c (No. 13), 66 atoms in the conventional cell
Cell: a = 9.791 Å, b = 8.854 Å, c = 10.177 Å, β = 90.97 °
Ca ×4 at 0.6860 0.5553 0.5609; neighbours 7 O at 2.32–2.50 Å
Ca ×2 at 0.0000 0.0741 0.7500; neighbours 6 O at 2.29–2.34 Å
Cr ×4 at 0.6630 0.7890 0.2903; neighbours 4 O at 1.63–1.77 Å
Cr ×4 at 0.6611 0.2550 0.3790; neighbours 4 O at 1.66–1.79 Å
Cr ×4 at 0.9786 0.7147 0.9602; neighbours 4 O at 1.62–1.79 Å
Cu ×4 at 0.3117 0.0543 0.4107; neighbours 4 O at 1.90–2.01 Å
Cu ×2 at 0.0000 0.5463 0.2500; neighbours 4 O at 1.92–1.94 Å
O ×4 at 0.6901 0.2100 0.9544; neighbours 1 Cr at 1.69 Å, 1 Cu at 1.95 Å, 1 Ca at 2.34 Å
O ×4 at 0.3270 0.2272 0.2831; neighbours 1 Cr at 1.67 Å, 1 Cu at 2.01 Å, 1 Ca at 2.50 Å
O ×2 at 0.5000 0.1375 0.7500; neighbours 2 Cr at 1.77 Å
O ×4 at 0.0142 0.1155 0.0985; neighbours 1 Cr at 1.62 Å, 1 Ca at 2.29 Å
O ×4 at 0.4538 0.6191 0.5731; neighbours 1 Cr at 1.66 Å, 2 Ca at 2.35–2.46 Å
O ×4 at 0.7663 0.0846 0.7117; neighbours 1 Cr at 1.72 Å, 1 Cu at 1.90 Å, 1 Ca at 2.32 Å
O ×4 at 0.8090 0.6425 0.9352; neighbours 2 Cr at 1.79 Å, 1 Ca at 2.49 Å
O ×4 at 0.9834 0.2932 0.8780; neighbours 1 Cr at 1.68 Å, 1 Cu at 1.94 Å, 1 Ca at 2.34 Å
O ×4 at 0.0789 0.5926 0.8748; neighbours 1 Cr at 1.71 Å, 1 Cu at 1.92 Å, 1 Ca at 2.40 Å
O ×4 at 0.3627 0.0928 0.0435; neighbours 1 Cr at 1.66 Å, 1 Cu at 1.94 Å
O ×4 at 0.3173 0.6195 0.2689; neighbours 1 Cr at 1.63 Å, 1 Ca at 2.32 Å
Volume 147.0 Å³ per formula unit, formation energy -1.917 eV/atom

---

### CaCu3Cr2Sb2O12
Space group Pn-3 (No. 201), 40 atoms in the conventional cell, origin choice 2
Cell: a = 7.426 Å
Ca ×2 at 0.7500 0.7500 0.7500; neighbours 12 O at 2.61 Å
Cr ×4 at 0.0000 0.5000 0.5000; neighbours 6 O at 1.98 Å
Cu ×6 at 0.7500 0.7500 0.2500; neighbours 4 O at 1.96 Å
Sb ×4 at 0.5000 0.0000 0.0000; neighbours 6 O at 1.97 Å
O ×24 at 0.2494 0.4274 0.9459; neighbours 1 Cu at 1.96 Å, 1 Sb at 1.97 Å, 1 Cr at 1.98 Å, 1 Ca at 2.61 Å
Volume 204.8 Å³ per formula unit, formation energy -1.825 eV/atom
Same arrangement of atoms: CaCu3Ga2Ru2O12, CaCu3Ga2Nb2O12

---

### CaEuCrZrO6
Space group F-43m (No. 216), 40 atoms in the conventional cell
Cell: a = 7.874 Å
Ca ×4 at 0.5000 0.0000 0.0000; neighbours 12 O at 2.78 Å
Eu ×4 at 0.0000 0.0000 0.0000; neighbours 12 O at 2.78 Å
Zr ×4 at 0.2500 0.2500 0.2500; neighbours 6 O at 2.03 Å
Cr ×4 at 0.7500 0.2500 0.2500; neighbours 6 O at 1.91 Å
O ×24 at 0.9923 0.2500 0.2500; neighbours 1 Cr at 1.91 Å, 1 Zr at 2.03 Å, 2 Ca at 2.78 Å, 2 Eu at 2.78 Å
Volume 122.1 Å³ per formula unit, formation energy -3.107 eV/atom
Same arrangement of atoms: KLaYBiO6, KNdHfSnO6, CaEuDyVO6, BaSrDySbO6

---

### CaCr3F6
Space group P-1 (No. 2), 10 atoms in the conventional cell
Cell: a = 3.417 Å, b = 6.885 Å, c = 6.890 Å, α = 68.86 °, β = 87.85 °, γ = 84.41 °
Ca ×1 at 0.0000 0.0000 0.0000; neighbours 6 F at 2.24–2.27 Å
Cr ×1 at 0.5000 0.0000 0.5000; neighbours 4 F at 2.01 Å
Cr ×1 at 0.0000 0.5000 0.5000; neighbours 4 F at 1.99–2.02 Å
Cr ×1 at 0.0000 0.5000 0.0000; neighbours 2 F at 1.99 Å
F ×2 at 0.0136 0.3444 0.8064; neighbours 2 Cr at 1.99 Å, 1 Ca at 2.27 Å
F ×2 at 0.5235 0.9721 0.7996; neighbours 1 Cr at 2.01 Å, 2 Ca at 2.24 Å
F ×2 at 0.9535 0.7821 0.5300; neighbours 2 Cr at 2.01 Å
Volume 150.5 Å³ per formula unit, formation energy -2.528 eV/atom

## Crystal structures (±0.03 eV per atom)

CaCr2F12
Space group P-1 (No. 2), 15 atoms in the conventional cell
Cell: a = 4.952 Å, b = 5.330 Å, c = 8.749 Å, α = 105.47 °, β = 91.10 °, γ = 114.44 °
Ca ×1 at 0.0000 0.0000 0.5000; neighbours 6 F at 2.25–2.27 Å
Cr ×2 at 0.7466 0.5201 0.7760; neighbours 6 F at 1.69–1.85 Å
F ×2 at 0.9955 0.7320 0.9484; neighbours 1 Cr at 1.71 Å
F ×2 at 0.5083 0.7203 0.4135; neighbours 1 Cr at 1.85 Å, 1 Ca at 2.25 Å
F ×2 at 0.5756 0.7412 0.7905; neighbours 1 Cr at 1.69 Å
F ×2 at 0.0570 0.7035 0.2762; neighbours 1 Cr at 1.81 Å, 1 Ca at 2.27 Å
F ×2 at 0.5200 0.2892 0.8717; neighbours 1 Cr at 1.71 Å
F ×2 at 0.0040 0.2748 0.3440; neighbours 1 Cr at 1.84 Å, 1 Ca at 2.25 Å
Volume 200.4 Å³ per formula unit, formation energy -37.72 eV per formula unit

CaCrF4
Space group I4/mcm (No. 140), 24 atoms in the conventional cell
Cell: a = 5.397 Å, c = 10.571 Å
Ca ×4 at 0.5000 0.5000 0.2500; neighbours 8 F at 2.35 Å
Cr ×4 at 0.0000 0.5000 0.5000; neighbours 4 F at 1.98 Å
F ×16 at 0.3124 0.8124 0.1289; neighbours 1 Cr at 1.98 Å, 2 Ca at 2.35 Å
Volume 77.0 Å³ per formula unit, formation energy -20.96 eV per formula unit

CaCr3F6
Space group Pm (No. 6), 10 atoms in the conventional cell
Cell: a = 6.467 Å, b = 3.445 Å, c = 7.096 Å, β = 106.73 °
Ca ×1 at 0.8856 0.0000 0.9600; neighbours 7 F at 2.23–2.84 Å
Cr ×1 at 0.4033 0.5000 0.0264; neighbours 4 F at 1.97–2.31 Å
Cr ×1 at 0.0863 0.0000 0.5385; neighbours 4 F at 1.92–1.98 Å
Cr ×1 at 0.5786 0.0000 0.3332; neighbours 3 F at 1.94–2.25 Å
F ×1 at 0.8267 0.0000 0.6298; neighbours 2 Cr at 1.97–2.25 Å, 1 Ca at 2.26 Å
F ×1 at 0.3344 0.0000 0.4407; neighbours 2 Cr at 1.92–1.94 Å
F ×1 at 0.1095 0.5000 0.0561; neighbours 1 Cr at 1.97 Å, 2 Ca at 2.23 Å
F ×1 at 0.6554 0.5000 0.9235; neighbours 1 Cr at 1.97 Å, 2 Ca at 2.24 Å
F ×1 at 0.8684 0.0000 0.2775; neighbours 2 Cr at 1.98–2.02 Å, 1 Ca at 2.29 Å
F ×1 at 0.2519 0.0000 0.8143; neighbours 3 Cr at 1.94–2.31 Å, 1 Ca at 2.84 Å
Volume 151.4 Å³ per formula unit, formation energy -26.10 eV per formula unit